Relaxed crystal structure (calculated, ±0.03 eV per atom)

Zn5N2O16
Space group P-1 (No. 2), 23 atoms in the conventional cell
Cell: a = 5.430 Å, b = 6.437 Å, c = 8.906 Å, α = 109.69 °, β = 105.78 °, γ = 91.35 °
Zn ×1; neighbours 6 O at 2.01–2.19 Å
Zn ×2; neighbours 6 O at 2.02–2.20 Å
Zn ×2; neighbours 4 O at 1.91–2.27 Å
N ×2; neighbours 3 O at 1.19–1.40 Å
O ×2; neighbours 3 Zn at 1.91–2.05 Å
O ×2; neighbours 3 Zn at 1.96–2.13 Å
O ×2; neighbours 3 Zn at 1.91–2.06 Å
O ×2; neighbours 1 O at 1.42 Å, 3 Zn at 2.16–2.20 Å
O ×2; neighbours 1 N at 1.22 Å, 1 Zn at 2.27 Å
O ×2; neighbours 1 N at 1.19 Å
O ×2; neighbours 1 N at 1.40 Å, 1 O at 1.42 Å
O ×2; neighbours 1 O at 1.23 Å
Volume 279.7 Å³ per formula unit, formation energy -10.71 eV per formula unit